Relaxed crystal structures (calculated, ±0.03 eV per atom)

### Ba2Cu2Hg2GdO8
Space group I4/mmm (No. 139), 30 atoms in the conventional cell
Cell: a = 3.854 Å, c = 28.779 Å
Ba ×4; neighbours 9 O at 2.58–2.95 Å
Gd ×2; neighbours 8 O at 2.41 Å
Cu ×4; neighbours 5 O at 1.94–2.36 Å
Hg ×4; neighbours 6 O at 2.03–2.73 Å
O ×8; neighbours 2 Cu at 1.94 Å, 2 Gd at 2.41 Å, 2 Ba at 2.95 Å
O ×4; neighbours 5 Hg at 2.03–2.73 Å, 1 Ba at 2.58 Å
O ×4; neighbours 1 Hg at 2.05 Å, 1 Cu at 2.36 Å, 4 Ba at 2.75 Å
Volume 213.8 Å³ per formula unit, formation energy -27.06 eV per formula unit

---

### BaCuGd2O5
Space group Pnma (No. 62), 36 atoms in the conventional cell
Cell: a = 12.266 Å, b = 5.698 Å, c = 7.170 Å
Ba ×4; neighbours 11 O at 2.61–3.26 Å
Gd ×4; neighbours 7 O at 2.33–2.37 Å
Gd ×4; neighbours 7 O at 2.30–2.40 Å
Cu ×4; neighbours 5 O at 1.98–2.21 Å
O ×8; neighbours 1 Cu at 1.98 Å, 3 Gd at 2.32–2.39 Å, 2 Ba at 3.05–3.26 Å
O ×8; neighbours 1 Cu at 2.02 Å, 3 Gd at 2.34–2.40 Å, 2 Ba at 2.95–3.05 Å
O ×4; neighbours 1 Cu at 2.21 Å, 2 Gd at 2.30–2.33 Å, 3 Ba at 2.61–2.85 Å
Volume 125.3 Å³ per formula unit, formation energy -27.11 eV per formula unit

---

### Ba8Cu12Gd4O27
Space group C2/m (No. 12), 102 atoms in the conventional cell
Cell: a = 15.292 Å, b = 7.792 Å, c = 12.281 Å, β = 108.13 °
Ba ×4; neighbours 9 O at 2.70–2.96 Å
Ba ×4; neighbours 10 O at 2.74–2.98 Å
Ba ×4; neighbours 10 O at 2.74–2.99 Å
Ba ×4; neighbours 9 O at 2.70–2.97 Å
Gd ×2; neighbours 8 O at 2.39–2.42 Å
Gd ×2; neighbours 8 O at 2.38–2.42 Å
Gd ×4; neighbours 8 O at 2.39–2.43 Å
Cu ×8; neighbours 5 O at 1.93–2.36 Å
Cu ×8; neighbours 5 O at 1.93–2.30 Å
Cu ×4; neighbours 3 O at 1.80–1.86 Å
Cu ×4; neighbours 4 O at 1.86–1.95 Å
O ×8; neighbours 2 Cu at 1.93 Å, 2 Gd at 2.42 Å, 2 Ba at 2.93–2.98 Å
O ×8; neighbours 2 Cu at 1.93 Å, 2 Gd at 2.41–2.43 Å, 2 Ba at 2.92–2.99 Å
O ×4; neighbours 2 Cu at 1.97 Å, 2 Gd at 2.41 Å, 2 Ba at 2.92 Å
O ×4; neighbours 2 Cu at 1.96 Å, 2 Gd at 2.38 Å, 2 Ba at 2.96 Å
O ×4; neighbours 2 Cu at 1.96 Å, 2 Gd at 2.39 Å, 2 Ba at 2.83–2.94 Å
O ×4; neighbours 2 Cu at 1.96 Å, 2 Gd at 2.39 Å, 2 Ba at 2.85–2.96 Å
O ×8; neighbours 2 Cu at 1.80–2.36 Å, 4 Ba at 2.71–2.87 Å
O ×8; neighbours 2 Cu at 1.86–2.30 Å, 4 Ba at 2.70–2.74 Å
O ×4; neighbours 2 Cu at 1.95 Å, 4 Ba at 2.86–2.88 Å
O ×2; neighbours 2 Cu at 1.86 Å, 4 Ba at 2.87 Å
Volume 695.3 Å³ per formula unit, formation energy -107.93 eV per formula unit

---

Relaxed crystal structure (±1.2 kcal/mol per atom)

### BaCuGe
Space group P-6m2 (No. 187), 3 atoms in the conventional cell
Cell: a = 4.246 Å, c = 4.926 Å
Ba ×1 at 0.3333 0.6667 0.0000; neighbours 6 Ge at 3.48 Å, 6 Cu at 3.48 Å, 8 Ba at 4.25–4.93 Å
Cu ×1 at 0.6667 0.3333 0.5000; neighbours 3 Ge at 2.45 Å, 6 Ba at 3.48 Å
Ge ×1 at 0.0000 0.0000 0.5000; neighbours 3 Cu at 2.45 Å, 6 Ba at 3.48 Å
Volume 76.9 Å³ per formula unit, formation energy -27 kcal/mol
Same arrangement of atoms: BaBeSi, BaBeGa, SrGaGe, SrNiSi